## Crystal structures (computed, from a machine-learned potential, ±0.05 eV per atom)

### Sc2AlIn
Space group Imm2 (No. 44), 8 atoms in the conventional cell
Cell: a = 3.265 Å, b = 9.208 Å, c = 5.938 Å
Sc ×4 at 0.0000 0.2710 0.1629
Al ×2 at 0.5000 0.5000 0.3799
In ×2 at 0.0000 0.5000 0.7943
Volume 89.3 Å³ per formula unit, formation energy -1.02 eV per formula unit

---

### MgCr2O4
Space group Cm (No. 8), 14 atoms in the conventional cell
Cell: a = 5.073 Å, b = 2.929 Å, c = 10.093 Å, β = 90.18 °
Mg ×2 at 0.5011 0.5000 0.2482
Cr ×2 at 0.0038 0.0000 0.5120
Cr ×2 at 0.4983 0.5000 0.9845
O ×2 at 0.1710 0.5000 0.5948
O ×2 at 0.1645 0.5000 0.9016
O ×2 at 0.3361 0.0000 0.3772
O ×2 at 0.3327 0.0000 0.1192
Volume 75.0 Å³ per formula unit, formation energy -15.71 eV per formula unit

---

### Ba6Cu3YO11
Space group Cm (No. 8), 42 atoms in the conventional cell
Cell: a = 22.156 Å, b = 4.001 Å, c = 8.059 Å, β = 100.48 °
Ba ×2 at 0.0016 0.5000 0.7487
Ba ×2 at 0.0014 0.5000 0.2529
Ba ×2 at 0.3097 0.0000 0.6548
Ba ×2 at 0.3097 0.0000 0.1548
Ba ×2 at 0.1822 0.5000 0.3414
Ba ×2 at 0.1817 0.5000 0.8407
Y ×2 at 0.4024 0.5000 0.9511
Cu ×2 at 0.0991 0.0000 0.0499
Cu ×2 at 0.0989 0.0000 0.5493
Cu ×2 at 0.3911 0.5000 0.4455
O ×2 at 0.1863 0.0000 0.5919
O ×2 at 0.1860 0.0000 0.0943
O ×2 at 0.3012 0.5000 0.4005
O ×2 at 0.2992 0.5000 0.8996
O ×2 at 0.0148 0.0000 0.5072
O ×2 at 0.0156 0.0000 0.0080
O ×2 at 0.0978 0.0000 0.7966
O ×2 at 0.0982 0.0000 0.3014
O ×2 at 0.4005 0.5000 0.2270
O ×2 at 0.4005 0.5000 0.6733
O ×2 at 0.4222 0.0000 0.9611
Volume 351.3 Å³ per formula unit, formation energy -50.02 eV per formula unit

---

### Li7Co3Mn2O12
Space group C2 (No. 5), 48 atoms in the conventional cell
Cell: a = 9.502 Å, b = 8.430 Å, c = 4.863 Å, β = 99.56 °
Li ×4 at 0.7459 0.4988 0.7338
Li ×4 at 0.2620 0.6702 0.7387
Li ×4 at 0.7595 0.3321 0.2662
Li ×2 at 0.0000 0.1707 0.5000
Mn ×2 at 0.0000 0.0069 0.0000
Mn ×2 at 0.0000 0.6645 0.0000
Co ×2 at 0.0000 0.3317 0.0000
Co ×2 at 0.0000 0.8344 0.5000
Co ×2 at 0.0000 0.4975 0.5000
O ×4 at 0.1096 0.8310 0.8678
O ×4 at 0.1088 0.5015 0.8691
O ×4 at 0.6130 0.4893 0.3580
O ×4 at 0.1103 0.6673 0.3638
O ×4 at 0.1152 0.1634 0.8928
O ×4 at 0.1137 0.3435 0.3628
Volume 192.1 Å³ per formula unit, formation energy -46.95 eV per formula unit

---

### BN4H
Space group P-1 (No. 2), 72 atoms in the conventional cell
Cell: a = 8.432 Å, b = 9.101 Å, c = 11.834 Å, α = 105.06 °, β = 91.54 °, γ = 111.45 °
B ×2 at 0.5787 0.8896 0.6425
B ×2 at 0.4738 0.0800 0.7799
B ×2 at 0.4296 0.8077 0.8079
B ×2 at 0.0415 0.7932 0.6773
B ×2 at 0.0216 0.0662 0.7155
B ×2 at 0.8944 0.8874 0.8435
H ×2 at 0.5235 0.6628 0.6835
H ×2 at 0.5994 0.1230 0.6317
H ×2 at 0.3506 0.9908 0.9139
H ×2 at 0.9248 0.6577 0.7913
H ×2 at 0.1393 0.9662 0.5791
H ×2 at 0.8905 0.1215 0.8608
N ×2 at 0.6673 0.8588 0.5387
N ×2 at 0.6846 0.7256 0.5115
N ×2 at 0.7059 0.6067 0.4812
N ×2 at 0.4488 0.2347 0.8236
N ×2 at 0.5059 0.3442 0.7759
N ×2 at 0.5542 0.4534 0.7390
N ×2 at 0.3648 0.6807 0.8690
N ×2 at 0.2788 0.7037 0.9483
N ×2 at 0.1964 0.7131 0.0217
N ×2 at 0.0940 0.6616 0.6117
N ×2 at 0.1753 0.6839 0.5295
N ×2 at 0.2522 0.6939 0.4528
N ×2 at 0.0606 0.2171 0.6799
N ×2 at 0.0167 0.3255 0.7379
N ×2 at 0.9805 0.4315 0.7849
N ×2 at 0.7992 0.8647 0.9441
N ×2 at 0.7775 0.7374 0.9714
N ×2 at 0.7535 0.6252 0.0031
N ×2 at 0.5136 0.7737 0.7074
N ×2 at 0.5558 0.0417 0.6789
N ×2 at 0.4119 0.9624 0.8441
N ×2 at 0.9506 0.7668 0.7745
N ×2 at 0.0760 0.9432 0.6480
N ×2 at 0.9316 0.0366 0.8126
Volume 67.4 Å³ per formula unit, formation energy -0.25 eV per formula unit

---

### ScPd2Si
Space group Fm-3m (No. 225), 16 atoms in the conventional cell
Cell: a = 6.236 Å
Sc ×4 at 0.0000 0.0000 0.0000
Si ×4 at 0.5000 0.0000 0.0000
Pd ×8 at 0.7500 0.7500 0.7500
Volume 60.6 Å³ per formula unit, formation energy -3.32 eV per formula unit

---

## LiScIn2 polymorphs (±0.6 kcal/mol)

a) P4/mmm, 82.5 Å³ per formula unit, relative energy 0.0 kcal/mol
   Li: 8 In at 2.99 Å, 4 Sc at 3.45 Å
   Sc: 8 In at 2.99 Å, 4 Li at 3.45 Å, 2 Sc at 3.46 Å
   In: 4 Sc at 2.99 Å, 4 Li at 2.99 Å, 6 In at 3.45 Å

b) Fm-3m, 82.2 Å³ per formula unit, relative energy 4.5 kcal/mol
   Li: 8 In at 2.99 Å, 6 Sc at 3.45 Å
   Sc: 8 In at 2.99 Å, 6 Li at 3.45 Å
   In: 4 Sc at 2.99 Å, 4 Li at 2.99 Å, 6 In at 3.45 Å

---

## Sc3In polymorphs (±7 meV/atom)

A) P6_3/mmc, 91.5 Å³ per formula unit, relative energy 0 meV/atom
   Sc: 4 In at 3.16–3.20 Å, 8 Sc at 3.18–3.23 Å
   In: 12 Sc at 3.16–3.20 Å
B) Pm-3m, 91.3 Å³ per formula unit, relative energy 22 meV/atom
   Sc: 8 Sc at 3.18 Å, 4 In at 3.18 Å
   In: 12 Sc at 3.18 Å

---

## Crystal structure (±0.7 kcal/mol per atom)

### KScF4
Space group C2/m (No. 12), 48 atoms in the conventional cell
Cell: a = 15.553 Å, b = 4.060 Å, c = 13.266 Å, β = 108.02 °
K ×4 at 0.7563 0.0000 0.8647; neighbours 7 F at 2.63–3.31 Å
K ×4 at 0.8598 0.5000 0.6356; neighbours 9 F at 2.66–3.42 Å
Sc ×4 at 0.6207 0.5000 0.6141; neighbours 6 F at 1.95–2.05 Å
Sc ×4 at 0.5268 0.5000 0.8603; neighbours 6 F at 1.97–2.03 Å
F ×2 at 0.0000 0.0000 0.5000; neighbours 2 Sc at 2.01 Å
F ×2 at 0.0000 0.0000 0.0000; neighbours 2 Sc at 2.02 Å
F ×4 at 0.5451 0.5000 0.7159; neighbours 2 Sc at 2.02–2.05 Å, 2 K at 3.42 Å
F ×4 at 0.5283 0.0000 0.8563; neighbours 2 Sc at 2.03 Å, 1 K at 3.27 Å
F ×4 at 0.7333 0.5000 0.7324; neighbours 1 Sc at 1.96 Å, 3 K at 2.63–2.66 Å
F ×4 at 0.6037 0.5000 0.2175; neighbours 1 Sc at 1.97 Å, 3 K at 2.72–2.75 Å
F ×4 at 0.8821 0.5000 0.3819; neighbours 2 Sc at 2.03 Å, 1 K at 3.31 Å
F ×4 at 0.8215 0.0000 0.4968; neighbours 1 Sc at 1.95 Å, 3 K at 2.68–2.82 Å
F ×4 at 0.8400 0.0000 0.0706; neighbours 1 Sc at 1.99 Å, 3 K at 2.64–2.81 Å
Volume 99.6 Å³ per formula unit, formation energy -541 kcal/mol